Crystal structure (computed, machine-learned potential, ±0.7 kcal/mol per atom)

### W2NCl9
Space group P2_1/c (No. 14), 48 atoms in the conventional cell
Cell: a = 8.286 Å, b = 16.779 Å, c = 11.719 Å, β = 134.79 °
W ×4 at 0.8078 0.8145 0.3492
W ×4 at 0.1972 0.0910 0.1502
N ×4 at 0.1920 0.3063 0.6462
Cl ×4 at 0.8569 0.1917 0.3873
Cl ×4 at 0.7999 0.5516 0.8351
Cl ×4 at 0.5336 0.4303 0.9086
Cl ×4 at 0.6201 0.8097 0.4251
Cl ×4 at 0.0004 0.8023 0.2779
Cl ×4 at 0.5272 0.1994 0.9119
Cl ×4 at 0.1620 0.9267 0.1256
Cl ×4 at 0.9981 0.4258 0.7177
Cl ×4 at 0.3642 0.4268 0.5581
Volume 289.1 Å³ per formula unit, formation energy -236 kcal/mol

---

Crystal structure (±0.03 eV/atom)

Ba3WCl2O5
Space group Cmcm (No. 63), 44 atoms in the conventional cell
Cell: a = 5.763 Å, b = 13.666 Å, c = 11.454 Å
Ba ×8 at 0.0000 0.1510 0.4572; neighbours 4 O at 2.60 Å, 4 Cl at 3.19–3.90 Å
Ba ×4 at 0.0000 0.4069 0.2500; neighbours 5 O at 2.69–2.86 Å, 4 Cl at 3.12 Å
W ×4 at 0.0000 0.2562 0.7500; neighbours 5 O at 1.74–1.90 Å
Cl ×4 at 0.5000 0.4945 0.2500; neighbours 6 Ba at 3.12–3.90 Å
Cl ×4 at 0.5000 0.0000 0.5000; neighbours 6 Ba at 3.13–3.58 Å
O ×16 at 0.2244 0.2204 0.6365; neighbours 1 W at 1.90 Å, 3 Ba at 2.60–2.69 Å
O ×4 at 0.5000 0.1162 0.2500; neighbours 1 W at 1.74 Å, 1 Ba at 2.86 Å
Volume 225.5 Å³ per formula unit, formation energy -2.972 eV/atom

---

Polymorphs of MgFe2W2Cl2O8 (±10 kJ/mol)

a) C2/m, 247.8 Å³ per formula unit, energy above the lowest 0.0 kJ/mol; a = 9.920 Å, b = 9.857 Å, c = 5.071 Å, β = 91.3 °
   Mg (0.000, 0.500, 0.000): 4 O at 2.05 Å, 2 Cl at 2.50 Å
   Fe (0.252, 0.500, 0.306): 4 O at 2.00–2.15 Å, 2 Cl at 2.53–2.56 Å
   W (0.000, 0.258, 0.500): 4 O at 1.75–1.80 Å
   Cl (0.271, 0.000, 0.197): 1 Mg at 2.50 Å, 2 Fe at 2.53–2.56 Å
   O (0.082, 0.365, 0.264): 1 W at 1.80 Å, 1 Mg at 2.05 Å, 1 Fe at 2.15 Å
   O (0.119, 0.156, 0.666): 1 W at 1.75 Å, 1 Fe at 2.00 Å

b) C2/m, 253.3 Å³ per formula unit, energy above the lowest 191.5 kJ/mol; a = 9.747 Å, b = 10.438 Å, c = 4.982 Å, β = 91.7 °
   Mg (0.000, 0.000, 0.500): 4 O at 2.05 Å, 2 Cl at 2.54 Å
   Fe (0.744, 0.000, 0.753): 4 O at 2.01–2.24 Å, 2 Cl at 2.38–2.64 Å
   W (0.000, 0.738, 0.500): 4 O at 1.75–1.81 Å
   Cl (0.724, 0.500, 0.771): 2 Fe at 2.38–2.64 Å, 1 Mg at 2.54 Å
   O (0.907, 0.853, 0.697): 1 W at 1.81 Å, 1 Mg at 2.05 Å, 1 Fe at 2.24 Å
   O (0.892, 0.643, 0.294): 1 W at 1.75 Å, 1 Fe at 2.01 Å

c) P-4m2, 254.4 Å³ per formula unit, energy above the lowest 208.9 kJ/mol; a = 6.758 Å, c = 5.570 Å
   Mg (0.000, 0.000, 0.000): 4 O at 2.04 Å
   Fe (0.500, 0.000, 0.760): 4 O at 1.97–2.09 Å, 1 Cl at 2.40 Å
   W (0.000, 0.000, 0.500): 4 O at 1.78 Å
   W (0.500, 0.500, 0.500): 4 O at 1.78 Å
   Cl (0.000, 0.500, 0.808): 1 Fe at 2.40 Å
   O (0.192, 0.000, 0.719): 1 W at 1.78 Å, 1 Mg at 2.04 Å, 1 Fe at 2.09 Å
   O (0.500, 0.715, 0.683): 1 W at 1.78 Å, 1 Fe at 1.97 Å

---

Polymorphs of W4PCl11 (±7 meV/atom)

A) C2/m, 365.2 Å³ per formula unit, energy above the lowest 0 meV/atom; a = 13.093 Å, b = 9.847 Å, c = 11.334 Å, β = 91.1 °
   P: 1 Cl at 2.01 Å, 4 W at 2.37 Å
   W: 1 P at 2.37 Å, 5 Cl at 2.39–2.55 Å, 2 W at 2.60–2.79 Å
   Cl: 0 to 2 W at 2.39–2.55 Å, 0 to 1 P at 2.01 Å
B) Cmcm, 365.1 Å³ per formula unit, energy above the lowest 0 meV/atom; a = 9.842 Å, b = 13.096 Å, c = 11.333 Å
   P: 1 Cl at 2.01 Å, 4 W at 2.37 Å
   W: 1 P at 2.37 Å, 5 Cl at 2.39–2.55 Å, 2 W at 2.60–2.79 Å
   Cl: 0 to 2 W at 2.39–2.55 Å, 0 to 1 P at 2.01 Å

---

Coordination of W by Cl alone, 27 crystal sites

{"neighbours": "6", "share": "100%"}

---

Lowest-energy products of mixtures of solids, 0 K

WCl4 + PaCl5: no products of lower energy found
Dy2Se3 + Ag: no products of lower energy found
PtS2 + CuS: no products of lower energy found
BeF2 + Cr: no products of lower energy found
3 ThSe2 + 4 Ho → Th + 4 HoSe + 2 ThSe   -113 ± 11 kcal/mol
LiF + Sn: no products of lower energy found

---

WCl4 + HgCl2: no products of lower energy found
NbF5 + Co: no products of lower energy found
BaSe + Sn: no products of lower energy found
Pm2Se3 + Cu: no products of lower energy found
3 NiI2 + 2 Pr ⟶ 3 Ni + 2 PrI3   -9.29 ± 0.2 eV
GaI3 + NbI5: no products of lower energy found
TiO2 + Ga: no products of lower energy found
BeCl2 + CrCl3: no products of lower energy found

---

Bond lengths by coordination number

| bond | neighbours | average length, median (Å) | average length, middle 80% (Å) | crystals | example |
| --- | --- | --- | --- | --- | --- |
| W(V)–Cl | 6 | 2.33 | 2.32–2.39 | 5 | LiWCl6 |